# Relaxed crystal structures (computed, ±0.03 eV/atom)

### Mn6P7O24
Space group P2_1 (No. 4), 74 atoms in the conventional cell
Cell: a = 5.290 Å, b = 26.684 Å, c = 6.437 Å, β = 107.11 °
Mn ×2 at 0.6668 0.1002 0.5692; neighbours 6 O at 2.09–2.23 Å
Mn ×2 at 0.6584 0.6855 0.7989; neighbours 6 O at 2.05–2.54 Å
Mn ×2 at 0.7324 0.5489 0.1969; neighbours 6 O at 2.09–2.64 Å
Mn ×2 at 0.3972 0.3148 0.2253; neighbours 6 O at 1.89–2.21 Å
Mn ×2 at 0.7455 0.4010 0.5923; neighbours 6 O at 2.12–2.41 Å
Mn ×2 at 0.3550 0.4540 0.8271; neighbours 6 O at 2.05–2.44 Å
P ×2 at 0.7238 0.8301 0.2972; neighbours 4 O at 1.51–1.61 Å
P ×2 at 0.1653 0.0226 0.2844; neighbours 4 O at 1.51–1.59 Å
P ×2 at 0.0544 0.7538 0.5918; neighbours 4 O at 1.50–1.57 Å
P ×2 at 0.2148 0.1695 0.6746; neighbours 4 O at 1.49–1.64 Å
P ×2 at 0.8700 0.3907 0.1343; neighbours 4 O at 1.51–1.58 Å
P ×2 at 0.2410 0.4758 0.3097; neighbours 4 O at 1.51–1.60 Å
P ×2 at 0.7876 0.1076 0.1059; neighbours 4 O at 1.48–1.61 Å
O ×2 at 0.9655 0.2030 0.5295; neighbours 2 P at 1.55–1.64 Å
O ×2 at 0.9737 0.7948 0.4104; neighbours 2 P at 1.57–1.61 Å
O ×2 at 0.5972 0.6657 0.4637; neighbours 1 P at 1.52 Å, 2 Mn at 2.15–2.21 Å
O ×2 at 0.6532 0.2600 0.2957; neighbours 1 P at 1.51 Å, 2 Mn at 1.95–2.54 Å
O ×2 at 0.3322 0.0469 0.4917; neighbours 1 P at 1.51 Å, 2 Mn at 2.13–2.21 Å
O ×2 at 0.1088 0.3594 0.1394; neighbours 1 P at 1.51 Å, 1 Mn at 1.89 Å
O ×2 at 0.9460 0.4717 0.6803; neighbours 1 P at 1.52 Å, 2 Mn at 2.14 Å
O ×2 at 0.3284 0.1966 0.8835; neighbours 1 P at 1.49 Å, 1 Mn at 2.05 Å
O ×2 at 0.0112 0.1413 0.1104; neighbours 1 P at 1.48 Å, 1 Mn at 2.05 Å
O ×2 at 0.8509 0.8805 0.2897; neighbours 1 P at 1.51 Å, 2 Mn at 2.12–2.26 Å
O ×2 at 0.4061 0.3081 0.9247; neighbours 1 P at 1.51 Å, 1 Mn at 1.96 Å
O ×2 at 0.5478 0.8300 0.4492; neighbours 1 P at 1.54 Å, 2 Mn at 2.07–2.41 Å
O ×2 at 0.3833 0.4757 0.1384; neighbours 1 P at 1.51 Å, 2 Mn at 2.05–2.64 Å
O ×2 at 0.7121 0.3709 0.2804; neighbours 1 P at 1.52 Å, 2 Mn at 2.12–2.19 Å
O ×2 at 0.8713 0.7549 0.7314; neighbours 1 P at 1.50 Å, 2 Mn at 2.21–2.27 Å
O ×2 at 0.9262 0.6204 0.3132; neighbours 1 P at 1.52 Å, 2 Mn at 2.13–2.19 Å
O ×2 at 0.6086 0.0953 0.8800; neighbours 1 P at 1.52 Å, 2 Mn at 2.12 Å
O ×2 at 0.6930 0.4010 0.9072; neighbours 1 P at 1.51 Å, 2 Mn at 2.13–2.22 Å
O ×2 at 0.8678 0.0266 0.6554; neighbours 1 P at 1.51 Å, 2 Mn at 2.13–2.23 Å
O ×2 at 0.8989 0.0536 0.1989; neighbours 2 P at 1.59–1.61 Å
O ×2 at 0.5912 0.9507 0.4841; neighbours 1 P at 1.52 Å, 2 Mn at 2.11–2.16 Å
O ×2 at 0.6883 0.5201 0.8859; neighbours 1 P at 1.52 Å, 2 Mn at 2.09–2.44 Å
O ×2 at 0.9721 0.4440 0.2316; neighbours 2 P at 1.58–1.60 Å
O ×2 at 0.3785 0.6241 0.7494; neighbours 1 P at 1.52 Å, 2 Mn at 2.09–2.17 Å
Volume 434.2 Å³ per formula unit, formation energy −2.481 eV/atom

### MnP4O12
Space group C2/m (No. 12), 68 atoms in the conventional cell
Cell: a = 16.813 Å, b = 12.394 Å, c = 5.020 Å, β = 103.54 °
Mn ×4 at 0.2500 0.2500 0.5000; neighbours 6 O at 1.84–1.91 Å
P ×8 at 0.5832 0.2241 0.6594; neighbours 4 O at 1.44–1.65 Å
P ×8 at 0.8026 0.1210 0.0325; neighbours 4 O at 1.50–1.57 Å
O ×8 at 0.3875 0.6748 0.1275; neighbours 2 P at 1.55–1.65 Å
O ×8 at 0.6387 0.2350 0.4578; neighbours 1 P at 1.53 Å, 1 Mn at 1.84 Å
O ×8 at 0.7715 0.8751 0.7268; neighbours 1 P at 1.50 Å, 1 Mn at 1.91 Å
O ×8 at 0.5770 0.8755 0.8000; neighbours 1 P at 1.44 Å
O ×8 at 0.7430 0.8367 0.1895; neighbours 1 P at 1.51 Å, 1 Mn at 1.87 Å
O ×4 at 0.1776 0.0000 0.8851; neighbours 2 P at 1.57 Å
O ×4 at 0.5000 0.2786 0.5000; neighbours 2 P at 1.59 Å
Volume 254.2 Å³ per formula unit, formation energy −2.186 eV/atom

* * *

MnP3O9
Space group Pccn (No. 56), 52 atoms in the conventional cell
Cell: a = 6.362 Å, b = 10.658 Å, c = 9.637 Å
Mn ×4 at 0.5000 0.0000 0.5000; neighbours 6 O at 1.89–2.15 Å
P ×8 at 0.8664 0.3648 0.7864; neighbours 4 O at 1.47–1.60 Å
P ×4 at 0.2500 0.2500 0.4178; neighbours 4 O at 1.49–1.56 Å
O ×4 at 0.2500 0.7500 0.2872; neighbours 2 P at 1.60 Å
O ×8 at 0.3899 0.9671 0.3184; neighbours 1 P at 1.49 Å, 1 Mn at 1.92 Å
O ×8 at 0.7350 0.3984 0.4184; neighbours 1 P at 1.47 Å, 1 Mn at 2.15 Å
O ×8 at 0.3492 0.1523 0.5063; neighbours 1 P at 1.49 Å, 1 Mn at 1.89 Å
O ×8 at 0.5935 0.6919 0.6894; neighbours 2 P at 1.56–1.58 Å
Volume 163.4 Å³ per formula unit, formation energy -2.372 eV/atom

---

MnP2O6
Space group C2/c (No. 15), 72 atoms in the conventional cell
Cell: a = 11.989 Å, b = 8.429 Å, c = 10.175 Å, β = 119.28 °
Mn ×4 at 0.7500 0.7500 0.5000; neighbours 6 O at 2.10–2.18 Å
Mn ×4 at 0.0000 0.5458 0.7500; neighbours 6 O at 2.08–2.26 Å
P ×8 at 0.6936 0.4940 0.6953; neighbours 4 O at 1.47–1.59 Å
P ×8 at 0.0109 0.7668 0.4786; neighbours 4 O at 1.47–1.60 Å
O ×8 at 0.5766 0.6111 0.6511; neighbours 2 P at 1.59 Å
O ×8 at 0.6403 0.3641 0.5652; neighbours 2 P at 1.59 Å
O ×8 at 0.7280 0.4244 0.8422; neighbours 1 P at 1.47 Å, 1 Mn at 2.10 Å
O ×8 at 0.7956 0.5798 0.6785; neighbours 1 P at 1.50 Å, 2 Mn at 2.16–2.21 Å
O ×8 at 0.9548 0.7430 0.5809; neighbours 1 P at 1.50 Å, 2 Mn at 2.18–2.26 Å
O ×8 at 0.4639 0.8719 0.5896; neighbours 1 P at 1.47 Å, 1 Mn at 2.08 Å
Volume 112.1 Å³ per formula unit, formation energy -2.475 eV/atom

---

Mn4P3O12
Space group P2_1/c (No. 14), 76 atoms in the conventional cell
Cell: a = 10.114 Å, b = 6.088 Å, c = 17.884 Å, β = 122.63 °
Mn ×4 at 0.1622 0.8558 0.1173; neighbours 5 O at 1.85–2.05 Å
Mn ×4 at 0.4798 0.8945 0.3711; neighbours 4 O at 2.02–2.10 Å
Mn ×4 at 0.7557 0.8001 0.0941; neighbours 6 O at 2.10–2.67 Å
Mn ×4 at 0.0712 0.8451 0.4014; neighbours 6 O at 2.10–2.37 Å
P ×4 at 0.1455 0.0319 0.2461; neighbours 4 O at 1.51–1.58 Å
P ×4 at 0.5947 0.1247 0.9445; neighbours 4 O at 1.51–1.55 Å
P ×4 at 0.2012 0.1401 0.5803; neighbours 4 O at 1.49–1.56 Å
O ×4 at 0.2606 0.8856 0.9589; neighbours 1 P at 1.55 Å, 2 Mn at 2.10–2.14 Å
O ×4 at 0.7877 0.9009 0.5019; neighbours 1 P at 1.55 Å, 2 Mn at 2.18–2.21 Å
O ×4 at 0.1772 0.9793 0.3378; neighbours 1 P at 1.53 Å, 2 Mn at 2.10–2.21 Å
O ×4 at 0.5240 0.8073 0.5715; neighbours 1 P at 1.55 Å, 2 Mn at 2.10–2.25 Å
O ×4 at 0.9075 0.8419 0.9373; neighbours 1 P at 1.56 Å, 2 Mn at 2.02–2.37 Å
O ×4 at 0.3400 0.8200 0.1139; neighbours 1 P at 1.54 Å, 1 Mn at 1.85 Å
O ×4 at 0.6390 0.8348 0.3379; neighbours 1 P at 1.49 Å, 1 Mn at 2.03 Å
O ×4 at 0.8904 0.7255 0.7695; neighbours 1 P at 1.51 Å, 2 Mn at 2.11–2.67 Å
O ×4 at 0.1080 0.9497 0.5902; neighbours 1 P at 1.56 Å, 2 Mn at 1.93–2.27 Å
O ×4 at 0.5098 0.9078 0.9239; neighbours 1 P at 1.51 Å, 1 Mn at 2.02 Å
O ×4 at 0.2927 0.9630 0.2460; neighbours 1 P at 1.55 Å, 2 Mn at 2.05 Å
O ×4 at 0.0205 0.8930 0.1634; neighbours 1 P at 1.58 Å, 2 Mn at 2.01–2.33 Å
Volume 231.9 Å³ per formula unit, formation energy -2.384 eV/atom

---

MnP2O10
Space group Pc (No. 7), 26 atoms in the conventional cell
Cell: a = 5.475 Å, b = 7.277 Å, c = 9.054 Å, β = 122.91 °
Mn ×2 at 0.9750 0.7435 0.9857; neighbours 6 O at 1.60–2.13 Å
P ×2 at 0.8866 0.9288 0.6574; neighbours 4 O at 1.46–1.75 Å
P ×2 at 0.0858 0.5684 0.3251; neighbours 4 O at 1.52–1.55 Å
O ×2 at 0.7611 0.4051 0.7583; neighbours 1 P at 1.55 Å
O ×2 at 0.2527 0.0626 0.2253; neighbours 1 O at 1.31 Å, 1 P at 1.75 Å
O ×2 at 0.2196 0.2720 0.9601; neighbours 1 P at 1.55 Å
O ×2 at 0.7581 0.2371 0.0520; neighbours 1 P at 1.46 Å
O ×2 at 0.1546 0.4116 0.6837; neighbours 1 P at 1.52 Å, 1 Mn at 1.88 Å
O ×2 at 0.9175 0.0656 0.3376; neighbours 1 P at 1.55 Å, 1 Mn at 1.84 Å
O ×2 at 0.6911 0.6209 0.8645; neighbours 1 Mn at 1.60 Å
O ×2 at 0.3205 0.9220 0.1640; neighbours 1 O at 1.31 Å, 1 Mn at 2.13 Å
O ×2 at 0.7896 0.1190 0.5758; neighbours 1 P at 1.52 Å, 1 Mn at 1.90 Å
O ×2 at 0.1879 0.3774 0.4106; neighbours 1 P at 1.54 Å, 1 Mn at 1.86 Å
Volume 151.4 Å³ per formula unit, formation energy -1.264 eV/atom